Relaxed crystal structures (computed, ±5 kJ/mol per atom)

### Y2AgGa3
Space group P3m1 (No. 156), 6 atoms in the conventional cell
Cell: a = 4.448 Å, c = 7.172 Å
Y ×1 at 0.6667 0.3333 0.2405; neighbours 3 Ag at 2.98 Å, 9 Ga at 2.99–3.38 Å, 8 Y at 3.46–4.45 Å
Y ×1 at 0.6667 0.3333 0.7580; neighbours 9 Ga at 2.98–3.37 Å, 3 Ag at 3.23 Å, 8 Y at 3.46–4.45 Å
Ga ×1 at 0.3333 0.6667 0.9700; neighbours 3 Ag at 2.60 Å, 6 Y at 2.98–3.22 Å, 1 Ga at 3.03 Å
Ga ×1 at 0.3333 0.6667 0.5470; neighbours 4 Ga at 2.65–3.03 Å, 6 Y at 2.98–3.38 Å
Ga ×1 at 0.0000 0.0000 0.4537; neighbours 3 Ga at 2.65 Å, 6 Y at 2.99–3.37 Å, 1 Ag at 3.03 Å
Ag ×1 at 0.0000 0.0000 0.0307; neighbours 4 Ga at 2.60–3.03 Å, 6 Y at 2.98–3.23 Å
Volume 122.9 Å³ per formula unit, formation energy −377 kJ/mol

---

### Li2YbSi
Space group Fm-3m (No. 225), 16 atoms in the conventional cell
Cell: a = 6.519 Å
Li ×8 at 0.2500 0.2500 0.7500; neighbours 4 Si at 2.82 Å, 4 Yb at 2.82 Å
Yb ×4 at 0.0000 0.0000 0.5000; neighbours 8 Li at 2.82 Å, 6 Si at 3.26 Å, 12 Yb at 4.61 Å
Si ×4 at 0.0000 0.5000 0.5000; neighbours 8 Li at 2.82 Å, 6 Yb at 3.26 Å
Volume 69.3 Å³ per formula unit, formation energy −117 kJ/mol

---

### Hg
Space group Fmmm (No. 69), 8 atoms in the conventional cell
Cell: a = 3.056 Å, b = 5.446 Å, c = 11.253 Å
Hg ×8 at 0.5000 0.5000 0.3705; neighbours 9 Hg at 2.91–3.12 Å
Volume 23.4 Å³ per formula unit, formation energy 1 kJ/mol

---

### LiRuGa2
Space group Fm-3m (No. 225), 16 atoms in the conventional cell
Cell: a = 5.997 Å
Li ×4 at 0.5000 0.5000 0.0000; neighbours 8 Ga at 2.60 Å, 6 Ru at 3.00 Å
Ga ×8 at 0.7500 0.2500 0.2500; neighbours 4 Ru at 2.60 Å, 4 Li at 2.60 Å, 6 Ga at 3.00 Å
Ru ×4 at 0.0000 0.0000 0.5000; neighbours 8 Ga at 2.60 Å, 6 Li at 3.00 Å
Volume 53.9 Å³ per formula unit, formation energy −131 kJ/mol
Same arrangement of atoms: LiVRh2, CrNi2In, Nb2TcRe, VCr2Re